Crystal structures (computed, ±6 kJ/mol per atom)

### NpB4
Space group P4/mbm (No. 127), 20 atoms in the conventional cell
Cell: a = 7.082 Å, c = 4.000 Å
Np ×4 at 0.3134 0.8134 0.0000; neighbours 18 B at 2.71–3.02 Å, 7 Np at 3.65–4.00 Å
B ×4 at 0.5000 0.5000 0.7990; neighbours 5 B at 1.61–1.76 Å, 4 Np at 2.71 Å
B ×4 at 0.0873 0.5873 0.5000; neighbours 3 B at 1.70–1.75 Å, 6 Np at 2.87–3.02 Å
B ×8 at 0.5386 0.6773 0.5000; neighbours 5 B at 1.70–1.82 Å, 4 Np at 2.73–2.79 Å
Volume 50.2 Å³ per formula unit, formation energy -262 kJ/mol
Same arrangement of atoms: CeB4, SmB4, ThB4, UB4

---

### NpB2
Space group P6/mmm (No. 191), 3 atoms in the conventional cell
Cell: a = 3.139 Å, c = 3.958 Å
Np ×1 at 0.0000 0.0000 0.0000; neighbours 12 B at 2.68 Å, 8 Np at 3.14–3.96 Å
B ×2 at 0.3333 0.6667 0.5000; neighbours 3 B at 1.81 Å, 6 Np at 2.68 Å
Volume 33.8 Å³ per formula unit, formation energy -167 kJ/mol
Same arrangement of atoms: PuB2